CsBr with bromides of the 3d metals (computed, ±4 kJ/mol)

element  reaction                 reaction energy per formula unit formed (kJ/mol)  change in volume (%)
Mn       MnBr2 + CsBr -> CsMnBr3  -30                                               1.6
Fe       FeBr2 + CsBr -> CsFeBr3  -33                                               0.9
Ni       NiBr2 + CsBr -> CsNiBr3  -24                                               0.9
Cu       CuBr2 + CsBr -> CsCuBr3  -15                                               -1.3

SnBr2 with bromides of the alkali metals (±0.8 kcal/mol)

element  reaction                reaction energy per formula unit formed (kcal/mol)  change in volume (%)
K        KBr + SnBr2 → KSnBr3    -1                                                  -1.9
Rb       RbBr + SnBr2 → RbSnBr3  -3                                                  -1.3
Cs       CsBr + SnBr2 → CsSnBr3  -4                                                  13.4

TBr4 (P2_1/c), T = Si, Ge and Sn (±3 kJ/mol per atom)

| compound | a (Å) | b (Å) | c (Å) | β (°) | volume per formula unit (Å³) | formation energy from the elements (kJ/mol) |
| --- | --- | --- | --- | --- | --- | --- |
| SiBr4 | 10.023 | 6.617 | 10.087 | 102.6 | 163.2 | -450 |
| GeBr4 | 10.059 | 6.680 | 10.135 | 102.4 | 166.2 | -345 |
| SnBr4 | 10.172 | 6.857 | 10.265 | 102.1 | 175.0 | -371 |